Relaxed crystal structures (calculated, ±3 kJ/mol per atom)

### MgMn5O7F
Space group R3m (No. 160), 42 atoms in the conventional cell
Cell: a = 6.039 Å, c = 14.973 Å
Mg ×3 at 0.6667 0.3333 0.5610; neighbours 1 F at 1.92 Å, 3 O at 1.99 Å
Mn ×9 at 0.1722 0.3444 0.4622; neighbours 5 O at 1.94–2.09 Å, 1 F at 2.40 Å
Mn ×3 at 0.0000 0.0000 0.6248; neighbours 6 O at 2.16 Å
Mn ×3 at 0.6667 0.3333 0.3435; neighbours 4 O at 1.98–2.06 Å
O ×9 at 0.8496 0.1504 0.5244; neighbours 3 Mn at 1.94–2.18 Å, 1 Mg at 1.99 Å
O ×9 at 0.4825 0.9650 0.3914; neighbours 4 Mn at 1.94–2.16 Å
O ×3 at 0.3333 0.6667 0.5448; neighbours 4 Mn at 1.98–2.09 Å
F ×3 at 0.0000 0.0000 0.3562; neighbours 1 Mg at 1.92 Å, 3 Mn at 2.40 Å
Volume 157.6 Å³ per formula unit, formation energy -3107 kJ/mol

### MgMn6O6F6
Space group Pm (No. 6), 19 atoms in the conventional cell
Cell: a = 5.235 Å, b = 2.938 Å, c = 14.319 Å, β = 93.19 °
Mg ×1 at 0.1310 0.5000 0.8436; neighbours 3 F at 1.95–2.01 Å, 3 O at 2.02–2.05 Å
Mn ×1 at 0.9792 0.0000 0.0314; neighbours 4 O at 1.92–1.93 Å, 1 F at 2.22 Å
Mn ×1 at 0.8713 0.0000 0.3315; neighbours 3 O at 1.91–1.97 Å, 3 F at 1.95–2.52 Å
Mn ×1 at 0.0468 0.0000 0.6424; neighbours 2 O at 1.96–2.17 Å, 4 F at 2.04–2.35 Å
Mn ×1 at 0.4401 0.5000 0.1778; neighbours 2 O at 1.88 Å, 4 F at 1.98–2.07 Å
Mn ×1 at 0.4737 0.5000 0.4931; neighbours 4 O at 1.91 Å, 2 F at 2.26–2.52 Å
Mn ×1 at 0.6512 0.5000 0.8114; neighbours 3 O at 2.04–2.26 Å, 3 F at 2.05–2.35 Å
O ×1 at 0.7351 0.5000 0.2593; neighbours 3 Mn at 1.88–1.91 Å
O ×1 at 0.8875 0.5000 0.9483; neighbours 3 Mn at 1.93–2.26 Å, 1 Mg at 2.02 Å
O ×1 at 0.9059 0.0000 0.7821; neighbours 3 Mn at 2.04–2.17 Å, 2 Mg at 2.05 Å
O ×1 at 0.6287 0.0000 0.4315; neighbours 3 Mn at 1.92–1.97 Å
O ×1 at 0.3068 0.0000 0.5490; neighbours 3 Mn at 1.91–1.96 Å
O ×1 at 0.1473 0.5000 0.0951; neighbours 3 Mn at 1.88–1.92 Å
F ×1 at 0.7891 0.5000 0.6071; neighbours 3 Mn at 2.04–2.26 Å
F ×1 at 0.6128 0.0000 0.1019; neighbours 3 Mn at 2.07–2.22 Å
F ×1 at 0.2802 0.0000 0.2466; neighbours 3 Mn at 1.98–2.52 Å
F ×1 at 0.3735 0.0000 0.8840; neighbours 2 Mg at 2.01 Å, 2 Mn at 2.35 Å
F ×1 at 0.0741 0.5000 0.3865; neighbours 3 Mn at 1.95–2.52 Å
F ×1 at 0.3183 0.5000 0.7293; neighbours 1 Mg at 1.95 Å, 3 Mn at 2.05–2.35 Å
Volume 219.9 Å³ per formula unit, formation energy -4456 kJ/mol

### MgMn6O6F6
Space group P1 (No. 1), 19 atoms in the conventional cell
Cell: a = 4.702 Å, b = 4.928 Å, c = 9.242 Å, α = 86.91 °, β = 88.77 °, γ = 89.31 °
Mg ×1 at 0.0100 0.5430 0.9931; neighbours 3 F at 1.87–1.99 Å, 3 O at 1.95–2.07 Å
Mn ×1 at 0.9686 0.0481 0.0012; neighbours 3 O at 1.88–1.91 Å, 3 F at 2.08–2.13 Å
Mn ×1 at 0.9893 0.0300 0.6614; neighbours 3 O at 1.85–2.02 Å, 3 F at 1.96–2.40 Å
Mn ×1 at 0.0634 0.9598 0.3370; neighbours 3 O at 2.07–2.26 Å, 3 F at 2.14–2.38 Å
Mn ×1 at 0.4915 0.4468 0.1734; neighbours 3 O at 1.83–1.94 Å, 3 F at 2.01–2.34 Å
Mn ×1 at 0.5563 0.5370 0.8036; neighbours 3 O at 2.02–2.14 Å, 3 F at 2.06–2.54 Å
Mn ×1 at 0.4947 0.4391 0.4929; neighbours 3 O at 1.89–1.91 Å, 3 F at 2.02–2.42 Å
O ×1 at 0.1806 0.1947 0.5045; neighbours 3 Mn at 1.85–2.07 Å
O ×1 at 0.1511 0.2431 0.1408; neighbours 3 Mn at 1.88–2.26 Å, 1 Mg at 2.07 Å
O ×1 at 0.3420 0.6284 0.3261; neighbours 3 Mn at 1.83–2.09 Å
O ×1 at 0.6726 0.3173 0.9995; neighbours 3 Mn at 1.91–2.14 Å, 1 Mg at 1.95 Å
O ×1 at 0.6773 0.2705 0.6544; neighbours 3 Mn at 1.87–2.02 Å
O ×1 at 0.8548 0.8373 0.8482; neighbours 3 Mn at 1.89–2.11 Å, 1 Mg at 2.06 Å
F ×1 at 0.1649 0.3153 0.8416; neighbours 1 Mg at 1.96 Å, 3 Mn at 2.13–2.40 Å
F ×1 at 0.3134 0.7805 0.0081; neighbours 1 Mg at 1.87 Å, 3 Mn at 2.08–2.54 Å
F ×1 at 0.2877 0.7475 0.6626; neighbours 3 Mn at 1.96–2.42 Å
F ×1 at 0.6842 0.2052 0.3244; neighbours 3 Mn at 2.01–2.16 Å
F ×1 at 0.7889 0.7331 0.4977; neighbours 3 Mn at 2.02–2.38 Å
F ×1 at 0.8227 0.7372 0.1531; neighbours 1 Mg at 1.99 Å, 3 Mn at 2.13–2.38 Å
Volume 213.7 Å³ per formula unit, formation energy -4384 kJ/mol

### MgMn6O7F5
Space group P1 (No. 1), 19 atoms in the conventional cell
Cell: a = 5.696 Å, b = 5.857 Å, c = 7.623 Å, α = 106.49 °, β = 98.26 °, γ = 113.64 °
Mg ×1 at 0.6729 0.0013 0.1650; neighbours 4 F at 1.95–1.99 Å, 2 O at 1.98–1.99 Å
Mn ×1 at 0.6645 0.5039 0.1659; neighbours 4 O at 1.87–1.97 Å, 2 F at 2.27–2.38 Å
Mn ×1 at 0.3065 0.0251 0.3635; neighbours 3 O at 1.82–1.99 Å, 3 F at 2.05–2.31 Å
Mn ×1 at 0.6509 0.0116 0.6662; neighbours 3 O at 1.87–1.93 Å, 3 F at 1.97–2.24 Å
Mn ×1 at 0.3455 0.4608 0.8051; neighbours 5 O at 1.88–2.15 Å
Mn ×1 at 0.9920 0.5222 0.5171; neighbours 4 O at 1.90–1.97 Å, 2 F at 2.24–2.50 Å
Mn ×1 at 0.0326 0.9597 0.9574; neighbours 2 O at 1.95–2.05 Å, 4 F at 2.01–2.38 Å
O ×1 at 0.0231 0.7026 0.3420; neighbours 3 Mn at 1.87–1.94 Å
O ×1 at 0.3552 0.6995 0.6681; neighbours 3 Mn at 1.90–1.96 Å
O ×1 at 0.4339 0.1709 0.6236; neighbours 3 Mn at 1.82–2.15 Å
O ×1 at 0.9660 0.3127 0.6735; neighbours 3 Mn at 1.92–1.95 Å
O ×1 at 0.6290 0.3011 0.3350; neighbours 3 Mn at 1.97–1.99 Å, 1 Mg at 1.99 Å
O ×1 at 0.3233 0.3048 0.9900; neighbours 3 Mn at 1.87–1.95 Å
O ×1 at 0.6978 0.6923 0.9950; neighbours 3 Mn at 1.92–2.05 Å, 1 Mg at 1.98 Å
F ×1 at 0.8587 0.8124 0.6731; neighbours 3 Mn at 1.97–2.24 Å
F ×1 at 0.5865 0.8284 0.3518; neighbours 1 Mg at 1.98 Å, 3 Mn at 2.24–2.31 Å
F ×1 at 0.2758 0.8381 0.0831; neighbours 1 Mg at 1.99 Å, 2 Mn at 2.04–2.05 Å
F ×1 at 0.0603 0.1765 0.2810; neighbours 1 Mg at 1.95 Å, 3 Mn at 2.05–2.50 Å
F ×1 at 0.7563 0.1666 0.9768; neighbours 1 Mg at 1.96 Å, 3 Mn at 2.17–2.38 Å
Volume 213.6 Å³ per formula unit, formation energy -4424 kJ/mol